Crystal structures of CaFe4S8 (computed, machine-learned potential, ±8 kJ/mol)

a) R-3m, 231.1 Å³ per formula unit, energy above the lowest 60.5 kJ/mol; a = 6.872 Å, c = 16.951 Å
   Ca (0.333, 0.667, 0.667): 6 S at 2.63 Å
   Fe (0.000, 0.000, 0.500): 6 S at 2.25 Å
   Fe (0.167, 0.333, 0.333): 6 S at 2.34 Å
   S (0.147, 0.853, 0.583): 3 Fe at 2.25–2.35 Å, 1 Ca at 2.63 Å
   S (0.333, 0.667, 0.407): 3 Fe at 2.34 Å
b) R-3m, 246.9 Å³ per formula unit, energy above the lowest 0.0 kJ/mol; a = 6.632 Å, c = 19.449 Å
   Ca (0.667, 0.333, 0.833): 6 S at 2.77 Å
   Fe (0.500, 0.500, 0.000): 6 S at 2.30 Å
   Fe (0.000, 0.000, 0.000): 6 S at 2.27 Å
   S (0.498, 0.502, 0.731): 3 Fe at 2.27–2.30 Å, 1 Ca at 2.77 Å
   S (0.000, 0.000, 0.733): 3 Fe at 2.31 Å

Crystal structures of CaFe6O4F8 (±3 kcal/mol)

A) P1, 246.5 Å³ per formula unit, relative energy 9.2 kcal/mol
   Ca: 4 F at 2.23–2.36 Å, 3 O at 2.30–2.51 Å
   Fe: 1 to 3 O at 1.83–2.11 Å, 1 to 5 F at 1.92–2.36 Å
   O: 3 Fe at 1.83–2.11 Å, 0 to 1 Ca at 2.30–2.51 Å
   F: 2 to 3 Fe at 1.92–2.36 Å, 0 to 1 Ca at 2.23–2.36 Å
B) P1, 219.0 Å³ per formula unit, relative energy 14.8 kcal/mol
   Ca: 6 F at 2.17–2.42 Å, 2 O at 2.58–2.98 Å
   Fe: 1 to 3 O at 1.88–2.03 Å, 3 to 4 F at 1.96–2.32 Å
   O: 3 Fe at 1.88–2.03 Å, 0 to 1 Ca at 2.58–2.98 Å
   F: 2 to 3 Fe at 1.96–2.32 Å, 0 to 1 Ca at 2.17–2.42 Å
C) P1, 229.4 Å³ per formula unit, relative energy 5.9 kcal/mol
   Ca: 4 F at 2.15–2.37 Å, 3 O at 2.34–2.45 Å
   Fe: 1 to 5 F at 1.93–2.20 Å, 1 to 3 O at 1.86–2.06 Å
   O: 3 Fe at 1.86–2.06 Å, 0 to 1 Ca at 2.34–2.45 Å
   F: 2 to 3 Fe at 1.93–2.20 Å, 0 to 1 Ca at 2.15–2.37 Å
D) P1, 242.2 Å³ per formula unit, relative energy 16.0 kcal/mol
   Ca: 4 F at 2.20–2.33 Å, 3 O at 2.34–3.15 Å
   Fe: 1 to 3 O at 1.87–2.06 Å, 1 to 5 F at 1.96–2.27 Å
   O: 3 Fe at 1.87–2.06 Å, 0 to 1 Ca at 2.34–3.15 Å
   F: 2 to 3 Fe at 1.96–2.27 Å, 0 to 1 Ca at 2.20–2.33 Å
E) P1, 234.8 Å³ per formula unit, relative energy 0.0 kcal/mol
   Ca: 5 F at 2.20–2.38 Å, 2 O at 2.33–2.49 Å
   Fe: 1 to 3 O at 1.84–2.17 Å, 1 to 5 F at 1.90–2.37 Å
   O: 3 to 4 Fe at 1.84–2.17 Å, 0 to 1 Ca at 2.33–2.49 Å
   F: 2 to 3 Fe at 1.90–2.37 Å, 0 to 1 Ca at 2.20–2.38 Å